## Relaxed crystal structures (calculated, from a machine-learned potential, ±0.05 eV per atom)

RbInF3
Space group Fm-3m (No. 225), 40 atoms in the conventional cell
Cell: a = 9.211 Å
Rb ×8; neighbours 12 F at 3.27 Å
In ×4; neighbours 6 F at 2.55 Å
In ×4; neighbours 6 F at 2.06 Å
F ×24; neighbours 2 In at 2.06–2.55 Å, 4 Rb at 3.27 Å
Volume 97.7 Å³ per formula unit, formation energy -13.22 eV per formula unit
Same arrangement of atoms: KInBr3, RbTlCl3, CsInF3, KTlF3

LiVO2F
Space group Pnma (No. 62), 20 atoms in the conventional cell
Cell: a = 13.515 Å, b = 3.493 Å, c = 4.709 Å
Li ×4; neighbours 3 F at 1.87–2.21 Å, 3 O at 2.02–2.25 Å
V ×4; neighbours 4 O at 1.62–1.97 Å, 1 F at 1.95 Å
O ×4; neighbours 3 V at 1.92–1.97 Å, 1 Li at 2.02 Å
O ×4; neighbours 1 V at 1.62 Å, 2 Li at 2.25 Å
F ×4; neighbours 3 Li at 1.87–2.21 Å, 1 V at 1.95 Å
Volume 55.6 Å³ per formula unit, formation energy -13.67 eV per formula unit

Ni3Fe4P6O24
Space group P-1 (No. 2), 37 atoms in the conventional cell
Cell: a = 6.287 Å, b = 7.872 Å, c = 9.149 Å, α = 104.54 °, β = 108.67 °, γ = 101.23 °
Fe ×2; neighbours 6 O at 1.86–2.08 Å
Fe ×2; neighbours 6 O at 1.88–2.17 Å
Ni ×2; neighbours 5 O at 1.97–2.05 Å
Ni ×1; neighbours 6 O at 2.01–2.19 Å
P ×2; neighbours 4 O at 1.51–1.55 Å
P ×2; neighbours 4 O at 1.50–1.56 Å
P ×2; neighbours 4 O at 1.49–1.55 Å
O ×2; neighbours 1 P at 1.50 Å, 1 Fe at 1.91 Å
O ×2; neighbours 1 P at 1.52 Å, 1 Fe at 1.86 Å
O ×2; neighbours 1 P at 1.54 Å, 2 Ni at 1.97–2.19 Å
O ×2; neighbours 1 P at 1.54 Å, 1 Ni at 2.03 Å, 1 Fe at 2.08 Å
O ×2; neighbours 1 P at 1.55 Å, 1 Ni at 2.04 Å, 1 Fe at 2.06 Å
O ×2; neighbours 1 P at 1.51 Å, 1 Fe at 1.88 Å
O ×2; neighbours 1 P at 1.49 Å, 1 Ni at 2.01 Å
O ×2; neighbours 1 P at 1.56 Å, 1 Fe at 2.04 Å, 1 Ni at 2.14 Å
O ×2; neighbours 1 P at 1.55 Å, 1 Ni at 1.98 Å, 1 Fe at 2.00 Å
O ×2; neighbours 1 P at 1.55 Å, 2 Fe at 2.01–2.17 Å
O ×2; neighbours 1 P at 1.55 Å, 1 Fe at 2.00 Å, 1 Ni at 2.05 Å
O ×2; neighbours 1 P at 1.55 Å, 2 Fe at 2.01–2.07 Å
Volume 396.2 Å³ per formula unit, formation energy -79.93 eV per formula unit

DyNbO4
Space group I4_1/amd (No. 141), 24 atoms in the conventional cell
Cell: a = 7.247 Å, c = 6.638 Å
Dy ×4; neighbours 8 O at 2.28–2.52 Å
Nb ×4; neighbours 4 O at 1.84 Å
O ×16; neighbours 1 Nb at 1.84 Å, 2 Dy at 2.28–2.52 Å
Volume 87.2 Å³ per formula unit, formation energy -19.87 eV per formula unit
Same arrangement of atoms: NdAsO4, BiVO4, YAsO4, TmAsO4

BaS2O4
Space group P2_1/c (No. 14), 56 atoms in the conventional cell
Cell: a = 7.103 Å, b = 7.582 Å, c = 18.851 Å, β = 111.40 °
Ba ×4; neighbours 8 O at 2.68–3.32 Å, 1 S at 3.09 Å
Ba ×4; neighbours 9 O at 2.65–3.34 Å
S ×4; neighbours 1 O at 1.59 Å, 1 S at 2.10 Å
S ×4; neighbours 1 O at 1.59 Å, 1 S at 2.03 Å, 1 Ba at 3.09 Å
S ×4; neighbours 3 O at 1.46 Å, 1 S at 2.10 Å
S ×4; neighbours 3 O at 1.45–1.47 Å, 1 S at 2.03 Å
O ×4; neighbours 1 S at 1.46 Å, 2 Ba at 2.77–2.85 Å
O ×4; neighbours 1 S at 1.46 Å, 3 Ba at 2.77–3.34 Å
O ×4; neighbours 1 S at 1.47 Å, 2 Ba at 2.72–2.88 Å
O ×4; neighbours 1 S at 1.47 Å, 2 Ba at 2.68–2.78 Å
O ×4; neighbours 1 S at 1.46 Å, 2 Ba at 2.84–3.32 Å
O ×4; neighbours 1 S at 1.45 Å, 1 Ba at 2.79 Å
O ×4; neighbours 1 S at 1.59 Å, 2 Ba at 2.65–2.72 Å
O ×4; neighbours 1 S at 1.59 Å, 3 Ba at 2.81–2.94 Å
Volume 118.1 Å³ per formula unit, formation energy -13.11 eV per formula unit

MgHo2Se4
Space group I2_12_12_1 (No. 24), 28 atoms in the conventional cell
Cell: a = 8.394 Å, b = 9.409 Å, c = 9.409 Å
Ho ×4; neighbours 6 Se at 2.81–2.87 Å
Ho ×4; neighbours 6 Se at 2.80–2.88 Å
Mg ×4; neighbours 4 Se at 2.62 Å
Se ×8; neighbours 1 Mg at 2.62 Å, 3 Ho at 2.81–2.87 Å
Se ×8; neighbours 1 Mg at 2.62 Å, 3 Ho at 2.80–2.88 Å
Volume 185.8 Å³ per formula unit, formation energy -13.59 eV per formula unit

NdDyFe14B
Space group P4_2/mnm (No. 136), 68 atoms in the conventional cell
Cell: a = 8.712 Å, c = 12.033 Å
Nd ×4; neighbours 1 B at 2.88 Å, 16 Fe at 3.06–3.36 Å, 1 Nd at 3.49 Å, 2 Dy at 3.77 Å
Dy ×4; neighbours 16 Fe at 3.00–3.24 Å, 2 B at 3.20 Å, 2 Nd at 3.77 Å
Fe ×8; neighbours 12 Fe at 2.61–2.75 Å, 1 Dy at 3.00 Å, 1 Nd at 3.11 Å
Fe ×4; neighbours 2 B at 2.07 Å, 9 Fe at 2.47–2.77 Å, 2 Dy at 3.14 Å
Fe ×8; neighbours 9 Fe at 2.36–2.75 Å, 2 Nd at 3.24 Å, 1 Dy at 3.24 Å
Fe ×16; neighbours 1 B at 2.08 Å, 10 Fe at 2.44–3.07 Å, 1 Dy at 3.02 Å, 1 Nd at 3.06 Å
Fe ×16; neighbours 10 Fe at 2.36–2.64 Å, 1 Dy at 3.03 Å, 1 Nd at 3.24 Å
Fe ×4; neighbours 8 Fe at 2.46–2.55 Å, 2 Dy at 3.09 Å, 2 Nd at 3.36 Å
B ×4; neighbours 6 Fe at 2.07–2.08 Å, 1 Nd at 2.88 Å, 2 Dy at 3.20 Å
Volume 228.3 Å³ per formula unit, formation energy -0.93 eV per formula unit
Same arrangement of atoms: TbNdCo14B, DyErFe14B, PrErFe14B, NdYCo14B

Mg14LaC
Space group P1 (No. 1), 16 atoms in the conventional cell
Cell: a = 6.216 Å, b = 6.292 Å, c = 9.924 Å, α = 73.52 °, β = 88.72 °, γ = 77.14 °
La ×1; neighbours 19 Mg at 3.31–4.27 Å
Mg ×1; neighbours 9 Mg at 2.99–3.27 Å, 2 La at 3.34–3.62 Å
Mg ×1; neighbours 1 C at 2.21 Å, 11 Mg at 2.97–3.40 Å
Mg ×1; neighbours 11 Mg at 3.04–3.38 Å, 2 La at 3.98–4.17 Å
Mg ×1; neighbours 1 C at 2.22 Å, 11 Mg at 3.00–3.41 Å, 1 La at 4.14 Å
Mg ×1; neighbours 8 Mg at 2.85–3.23 Å, 2 La at 3.33–3.50 Å
Mg ×1; neighbours 1 C at 2.21 Å, 10 Mg at 2.97–3.28 Å, 1 La at 3.93 Å
Mg ×1; neighbours 11 Mg at 3.09–3.34 Å, 1 La at 3.79 Å
Mg ×1; neighbours 1 C at 2.22 Å, 11 Mg at 3.03–3.41 Å, 1 La at 3.76 Å
Mg ×1; neighbours 12 Mg at 2.88–3.44 Å
Mg ×1; neighbours 9 Mg at 3.05–3.28 Å, 2 La at 3.31–3.60 Å
Mg ×1; neighbours 1 C at 2.23 Å, 11 Mg at 3.05–3.38 Å, 1 La at 4.08 Å
Mg ×1; neighbours 1 C at 2.25 Å, 11 Mg at 2.97–3.40 Å, 3 La at 4.21–4.27 Å
Mg ×1; neighbours 11 Mg at 3.04–3.44 Å, 1 La at 3.72 Å
Mg ×1; neighbours 8 Mg at 2.85–3.22 Å, 2 La at 3.37–3.61 Å
C ×1; neighbours 6 Mg at 2.21–2.25 Å
Volume 362.5 Å³ per formula unit, formation energy 1.16 eV per formula unit